# Mixtures of solids and their lowest-energy products at 0 K (computed)

5 B2O3 + 3 Ag2O ⟶ 2 Ag3B5O9   -1.85 ± 0.6 eV
5 CO2 + 4 Nb ⟶ 5 C + 2 Nb2O5   -17.64 ± 0.4 eV
3 IrO2 + 4 La ⟶ 3 Ir + 2 La2O3   -29.38 ± 0.3 eV
2 Na2O + TiO2 ⟶ Na4TiO4   -2.65 ± 0.15 eV
NaCl + Sc: no products of lower energy found
EuBr3 + FeBr2: no products of lower energy found
Tm2O3 + Li: no products of lower energy found
18 PdTe2 + 21 Pt ⟶ 2 Pd9Te4 + 7 Pt3Te4   -7.05 ± 1.5 eV
SiF4 + SbF5: no products of lower energy found
CsCl + Tc: no products of lower energy found


AsI3 + BeI2: no products of lower energy found
MoF6 + FeF2 = FeF3 + MoF5   −0.69 ± 0.07 eV
ZnCl2 + Sn: no products of lower energy found
CdF2 + CeF4: no products of lower energy found
EuI2 + PI3: no products of lower energy found
ThSe2 + Tm2Se3: no products of lower energy found
CrI3 + SmI3: no products of lower energy found
BaBr2 + Eu: no products of lower energy found
ZrF4 + Ta: no products of lower energy found
XeF6 + 2 AgF = 2 AgF2 + XeF4   −1.70 ± 0.08 eV


3 PbTe + 4 Tl -> 2 Pb + Tl4PbTe3   -7 ± 9 kcal/mol
LaF3 + Nd: no products of lower energy found
PbSe + ThSe2: no products of lower energy found
Cs2O + Rb2O: no products of lower energy found
Au2O3 + 2 Sm2O3 -> Sm4Au2O9   -42 ± 6 kcal/mol
Lu2S3 + Cu: no products of lower energy found